Crystal structure (calculated, ±3 kJ/mol per atom)

KCr12Si8ClO28
Space group I4mm (No. 107), 100 atoms in the conventional cell
Cell: a = 10.380 Å, c = 12.957 Å
K ×2; neighbours 8 O at 2.59–2.89 Å
Cr ×8; neighbours 4 O at 2.02–2.04 Å, 1 Cl at 2.89 Å
Cr ×8; neighbours 4 O at 2.01 Å
Cr ×8; neighbours 4 O at 2.01 Å
Si ×8; neighbours 4 O at 1.62–1.63 Å
Si ×8; neighbours 4 O at 1.62–1.63 Å
Cl ×2; neighbours 4 Cr at 2.89 Å
O ×16; neighbours 1 Si at 1.62 Å, 2 Cr at 2.01 Å
O ×16; neighbours 1 Si at 1.62 Å, 2 Cr at 2.01 Å
O ×8; neighbours 2 Si at 1.63 Å, 1 K at 2.59 Å
O ×8; neighbours 1 Si at 1.62 Å, 2 Cr at 2.04 Å, 1 K at 2.89 Å
O ×8; neighbours 1 Si at 1.62 Å, 2 Cr at 2.02 Å
Volume 698.1 Å³ per formula unit, formation energy -12156 kJ/mol